## Relaxed crystal structures (computed, ±0.05 eV/atom)

Mg2Si
Space group P1 (No. 1), 12 atoms in the conventional cell
Cell: a = 5.767 Å, b = 5.945 Å, c = 7.885 Å, α = 70.36 °, β = 82.53 °, γ = 68.06 °
Mg ×1 at 0.5127 0.0138 0.3444; neighbours 3 Si at 2.74–2.92 Å, 9 Mg at 2.89–3.28 Å
Mg ×1 at 0.8777 0.5903 0.6784; neighbours 3 Si at 2.80–2.96 Å, 6 Mg at 3.00–3.33 Å
Mg ×1 at 0.1881 0.0478 0.6893; neighbours 3 Si at 2.63–3.06 Å, 7 Mg at 2.92–3.27 Å
Mg ×1 at 0.9019 0.8763 0.0319; neighbours 5 Si at 2.74–3.04 Å, 7 Mg at 2.94–3.45 Å
Mg ×1 at 0.6543 0.1474 0.6798; neighbours 2 Si at 2.60–2.94 Å, 9 Mg at 2.92–3.33 Å
Mg ×1 at 0.0292 0.9574 0.3608; neighbours 4 Si at 2.64–3.12 Å, 8 Mg at 2.89–3.36 Å
Mg ×1 at 0.5712 0.5196 0.2919; neighbours 5 Si at 2.69–2.98 Å, 7 Mg at 2.99–3.38 Å
Mg ×1 at 0.4312 0.4652 0.9582; neighbours 5 Si at 2.70–3.13 Å, 7 Mg at 3.00–3.45 Å
Si ×1 at 0.9820 0.3350 0.0455; neighbours 2 Si at 2.53–2.59 Å, 7 Mg at 2.70–3.09 Å
Si ×1 at 0.0903 0.4389 0.3127; neighbours 1 Si at 2.59 Å, 7 Mg at 2.74–3.12 Å
Si ×1 at 0.3801 0.6285 0.5967; neighbours 8 Mg at 2.60–2.96 Å
Si ×1 at 0.3809 0.9803 0.0105; neighbours 1 Si at 2.53 Å, 8 Mg at 2.74–3.13 Å
Volume 59.0 Å³ per formula unit, formation energy 0.059 eV/atom

---

Mg4Si7
Space group Cm (No. 8), 44 atoms in the conventional cell
Cell: a = 29.793 Å, b = 4.206 Å, c = 6.038 Å, β = 92.75 °
Mg ×2 at 0.0033 0.5000 0.8131; neighbours 10 Si at 2.72–2.98 Å, 2 Mg at 3.19 Å
Mg ×2 at 0.2072 0.5000 0.5676; neighbours 3 Si at 2.81–2.87 Å, 8 Mg at 2.98–3.21 Å
Mg ×2 at 0.2751 0.0000 0.7601; neighbours 6 Si at 2.69–2.89 Å, 5 Mg at 3.11–3.33 Å
Mg ×2 at 0.1385 0.0000 0.3349; neighbours 8 Si at 2.84–3.02 Å, 5 Mg at 3.11–3.26 Å
Mg ×2 at 0.0378 0.5000 0.3215; neighbours 10 Si at 2.78–3.00 Å, 2 Mg at 3.19 Å
Mg ×2 at 0.3899 0.5000 0.7522; neighbours 12 Si at 2.94–3.11 Å
Mg ×2 at 0.2457 0.0000 0.2472; neighbours 6 Si at 2.78–2.96 Å, 6 Mg at 3.11–3.36 Å
Mg ×2 at 0.1652 0.0000 0.8387; neighbours 6 Si at 2.73–2.92 Å, 6 Mg at 2.98–3.36 Å
Si ×2 at 0.9791 0.0000 0.5105; neighbours 4 Si at 2.41–2.54 Å, 5 Mg at 2.86–3.09 Å
Si ×2 at 0.9811 0.0000 0.1125; neighbours 4 Si at 2.41–2.57 Å, 4 Mg at 2.87–2.94 Å
Si ×2 at 0.4311 0.0000 0.4848; neighbours 4 Si at 2.47–2.54 Å, 3 Mg at 2.85–2.95 Å
Si ×2 at 0.4315 0.0000 0.0763; neighbours 4 Si at 2.47–2.57 Å, 3 Mg at 2.72–3.09 Å
Si ×2 at 0.1906 0.5000 0.1054; neighbours 1 Si at 2.45 Å, 7 Mg at 2.73–2.99 Å
Si ×2 at 0.2988 0.5000 0.0666; neighbours 3 Si at 2.47–2.58 Å, 4 Mg at 2.87 Å
Si ×2 at 0.3482 0.0000 0.0408; neighbours 6 Si at 2.48–2.61 Å, 3 Mg at 2.69–3.03 Å
Si ×2 at 0.0616 0.0000 0.0271; neighbours 4 Si at 2.39–2.55 Å, 5 Mg at 2.86–2.98 Å
Si ×2 at 0.1120 0.5000 0.6178; neighbours 3 Si at 2.41–2.62 Å, 6 Mg at 2.78–2.92 Å
Si ×2 at 0.3001 0.5000 0.4753; neighbours 3 Si at 2.47–2.54 Å, 6 Mg at 2.84–3.09 Å
Si ×2 at 0.3477 0.0000 0.4593; neighbours 4 Si at 2.48–2.54 Å, 3 Mg at 2.89–2.99 Å
Si ×2 at 0.0595 0.0000 0.6312; neighbours 4 Si at 2.39–2.62 Å, 5 Mg at 2.87–3.02 Å
Si ×2 at 0.1096 0.5000 0.0169; neighbours 4 Si at 2.41–2.55 Å, 5 Mg at 2.89–2.95 Å
Si ×2 at 0.3835 0.5000 0.2365; neighbours 2 Si at 2.61 Å, 2 Mg at 2.94–3.11 Å
Volume 188.9 Å³ per formula unit, formation energy 0.207 eV/atom

---

MgSi2
Space group P-1 (No. 2), 24 atoms in the conventional cell
Cell: a = 6.950 Å, b = 7.109 Å, c = 9.324 Å, α = 95.54 °, β = 100.21 °, γ = 100.73 °
Mg ×2 at 0.8197 0.3196 0.8384; neighbours 10 Si at 2.80–3.13 Å, 2 Mg at 3.25–3.44 Å
Mg ×2 at 0.1379 0.8345 0.4915; neighbours 4 Si at 2.73–2.84 Å, 6 Mg at 3.23–3.46 Å
Mg ×2 at 0.3831 0.1495 0.3171; neighbours 7 Si at 2.67–3.14 Å, 4 Mg at 3.16–3.46 Å
Mg ×2 at 0.2606 0.5019 0.6804; neighbours 7 Si at 2.70–3.02 Å, 3 Mg at 3.16–3.34 Å
Si ×2 at 0.7563 0.0130 0.0184; neighbours 5 Si at 2.39–2.60 Å, 2 Mg at 2.89–3.14 Å
Si ×2 at 0.0876 0.3755 0.3406; neighbours 2 Si at 2.34 Å, 4 Mg at 2.70–2.91 Å
Si ×2 at 0.3952 0.5900 0.4355; neighbours 3 Si at 2.35 Å, 5 Mg at 2.70–2.95 Å
Si ×2 at 0.5559 0.2670 0.0640; neighbours 4 Si at 2.41–2.60 Å, 3 Mg at 2.72–3.03 Å
Si ×2 at 0.4244 0.1396 0.6431; neighbours 2 Si at 2.35–2.42 Å, 5 Mg at 2.67–3.02 Å
Si ×2 at 0.7206 0.5925 0.0349; neighbours 4 Si at 2.36–2.46 Å, 3 Mg at 2.79–3.13 Å
Si ×2 at 0.0724 0.2296 0.1016; neighbours 4 Si at 2.34–2.55 Å, 3 Mg at 2.86–3.12 Å
Si ×2 at 0.1427 0.1414 0.7634; neighbours 3 Si at 2.42–2.46 Å, 3 Mg at 2.77–2.93 Å
Volume 55.2 Å³ per formula unit, formation energy 0.175 eV/atom

---

MgSi
Space group P1 (No. 1), 12 atoms in the conventional cell
Cell: a = 4.640 Å, b = 5.088 Å, c = 10.510 Å, α = 98.82 °, β = 101.58 °, γ = 102.32 °
Mg ×1 at 0.8383 0.5111 0.1398; neighbours 7 Si at 2.75–2.98 Å, 4 Mg at 2.94–3.34 Å
Mg ×1 at 0.0603 0.9050 0.8270; neighbours 6 Si at 2.69–3.06 Å, 5 Mg at 3.13–3.44 Å
Mg ×1 at 0.6152 0.9884 0.5603; neighbours 6 Si at 2.65–2.90 Å, 5 Mg at 2.97–3.39 Å
Mg ×1 at 0.2040 0.3249 0.4593; neighbours 6 Si at 2.68–2.94 Å, 4 Mg at 2.97–3.39 Å
Mg ×1 at 0.6721 0.3382 0.8489; neighbours 5 Si at 2.61–2.82 Å, 5 Mg at 2.94–3.20 Å
Mg ×1 at 0.2878 0.0800 0.1674; neighbours 5 Si at 2.84–3.03 Å, 5 Mg at 3.09–3.44 Å
Si ×1 at 0.4192 0.6541 0.2975; neighbours 2 Si at 2.58 Å, 6 Mg at 2.75–2.93 Å
Si ×1 at 0.8083 0.5365 0.5721; neighbours 2 Si at 2.41–2.49 Å, 5 Mg at 2.65–2.89 Å
Si ×1 at 0.2811 0.5565 0.9846; neighbours 2 Si at 2.41–2.56 Å, 6 Mg at 2.79–3.03 Å
Si ×1 at 0.6864 0.9570 0.0063; neighbours 1 Si at 2.41 Å, 7 Mg at 2.74–3.06 Å
Si ×1 at 0.9944 0.7759 0.4037; neighbours 3 Si at 2.49–2.59 Å, 5 Mg at 2.68–2.90 Å
Si ×1 at 0.1330 0.3721 0.7331; neighbours 2 Si at 2.41–2.56 Å, 6 Mg at 2.61–2.94 Å
Volume 38.7 Å³ per formula unit, formation energy 0.123 eV/atom

---

MgSi
Space group P-1 (No. 2), 12 atoms in the conventional cell
Cell: a = 4.258 Å, b = 5.549 Å, c = 10.344 Å, α = 103.75 °, β = 92.65 °, γ = 109.93 °
Mg ×2 at 0.8174 0.1554 0.4121; neighbours 5 Si at 2.79–3.02 Å, 7 Mg at 3.23–3.51 Å
Mg ×2 at 0.6175 0.7498 0.8240; neighbours 7 Si at 2.64–2.92 Å, 5 Mg at 3.06–3.51 Å
Mg ×2 at 0.8972 0.3059 0.7368; neighbours 6 Si at 2.72–3.01 Å, 6 Mg at 3.06–3.29 Å
Si ×2 at 0.6980 0.8736 0.1166; neighbours 3 Si at 2.49–2.59 Å, 6 Mg at 2.81–3.02 Å
Si ×2 at 0.8758 0.2713 0.0112; neighbours 4 Si at 2.47–2.59 Å, 5 Mg at 2.74–2.92 Å
Si ×2 at 0.5769 0.6068 0.4121; neighbours 1 Si at 2.40 Å, 7 Mg at 2.64–3.01 Å
Volume 36.8 Å³ per formula unit, formation energy 0.087 eV/atom

---

Mg5Si6
Space group P-1 (No. 2), 22 atoms in the conventional cell
Cell: a = 4.246 Å, b = 6.994 Å, c = 13.885 Å, α = 89.45 °, β = 81.66 °, γ = 88.03 °
Mg ×2 at 0.8637 0.1921 0.7596; neighbours 4 Si at 2.67–2.74 Å, 8 Mg at 3.18–3.41 Å
Mg ×2 at 0.6904 0.9964 0.0961; neighbours 7 Si at 2.82–3.14 Å, 4 Mg at 3.18–3.46 Å
Mg ×2 at 0.5749 0.6412 0.3976; neighbours 7 Si at 2.75–2.98 Å, 5 Mg at 3.23–3.44 Å
Mg ×2 at 0.6929 0.4915 0.1685; neighbours 8 Si at 2.76–3.12 Å, 3 Mg at 3.21–3.32 Å
Mg ×2 at 0.5574 0.1208 0.3465; neighbours 6 Si at 2.84–3.03 Å, 3 Mg at 3.35–3.42 Å
Si ×2 at 0.8695 0.8208 0.8055; neighbours 2 Si at 2.36 Å, 6 Mg at 2.67–3.02 Å
Si ×2 at 0.8444 0.5644 0.6976; neighbours 2 Si at 2.33–2.36 Å, 6 Mg at 2.74–2.96 Å
Si ×2 at 0.7855 0.3081 0.9482; neighbours 3 Si at 2.48–2.52 Å, 6 Mg at 2.72–3.11 Å
Si ×2 at 0.9771 0.0979 0.5684; neighbours 2 Si at 2.33 Å, 5 Mg at 2.71–2.91 Å
Si ×2 at 0.0447 0.6429 0.5375; neighbours 3 Si at 2.33 Å, 4 Mg at 2.75–3.03 Å
Si ×2 at 0.7591 0.6676 0.9596; neighbours 4 Si at 2.38–2.52 Å, 5 Mg at 2.91–3.14 Å
Volume 203.9 Å³ per formula unit, formation energy 0.078 eV/atom